Isostructural Hf2LFe, L = Mn, Tc and Re, Fm-3m (No. 225) (computed, ±5 kJ/mol per atom)

compound  a (Å)  volume per formula unit (Å³)  L–Hf distance (Å)  energy of formation (kJ/mol)
Hf2MnFe   6.300  62.5                          2.73               -74
Hf2TcFe   6.389  65.2                          2.77               -150
Hf2ReFe   6.416  66.0                          2.78               -107